Crystal structures (calculated, ±5 kJ/mol per atom)

GaP
Space group R-3m (No. 166), 12 atoms in the conventional cell
Cell: a = 3.838 Å, c = 19.121 Å
Ga ×6; neighbours 3 P at 2.38 Å, 1 Ga at 2.46 Å
P ×6; neighbours 1 P at 2.20 Å, 3 Ga at 2.38 Å
Volume 40.7 Å³ per formula unit, formation energy -69 kJ/mol

CuIn2S4
Space group Fd-3m (No. 227), 56 atoms in the conventional cell
Cell: a = 10.460 Å
In ×16; neighbours 6 S at 2.59 Å
Cu ×8; neighbours 4 S at 2.30 Å
S ×32; neighbours 1 Cu at 2.30 Å, 3 In at 2.59 Å
Volume 143.0 Å³ per formula unit, formation energy -364 kJ/mol
Same arrangement of atoms: ZnIn2O4, Co2AlO4, CuIr2S4, MgSc2Se4

CuTa2Re2Se8
Space group P3m1 (No. 156), 13 atoms in the conventional cell
Cell: a = 3.424 Å, c = 24.999 Å
Ta ×1; neighbours 6 Se at 2.58–2.60 Å
Ta ×1; neighbours 6 Se at 2.58 Å
Cu ×1; neighbours 6 Se at 2.50–2.72 Å
Re ×1; neighbours 6 Se at 2.51–2.56 Å
Re ×1; neighbours 6 Se at 2.51 Å
Se ×1; neighbours 3 Cu at 2.50 Å, 3 Ta at 2.60 Å
Se ×1; neighbours 3 Ta at 2.58 Å
Se ×1; neighbours 3 Re at 2.56 Å, 3 Cu at 2.72 Å
Se ×1; neighbours 3 Re at 2.51 Å
Se ×1; neighbours 3 Re at 2.51 Å
Se ×1; neighbours 3 Re at 2.51 Å
Se ×1; neighbours 3 Ta at 2.58 Å
Se ×1; neighbours 3 Ta at 2.58 Å
Volume 253.8 Å³ per formula unit, formation energy -568 kJ/mol
Same arrangement of atoms: MnTa2Re2Se8, FeTa2Re2Se8

Tm2CdHg
Space group Fm-3m (No. 225), 16 atoms in the conventional cell
Cell: a = 7.267 Å
Tm ×8; neighbours 4 Hg at 3.15 Å, 4 Cd at 3.15 Å, 6 Tm at 3.63 Å
Cd ×4; neighbours 8 Tm at 3.15 Å
Hg ×4; neighbours 8 Tm at 3.15 Å
Volume 96.0 Å³ per formula unit, formation energy -191 kJ/mol
Same arrangement of atoms: LiMg2Ge, LiTm2Ga, Er2CdHg, Pa2SbTe

Eu2Cd2As3
Space group C2/m (No. 12), 28 atoms in the conventional cell
Cell: a = 16.203 Å, b = 4.403 Å, c = 12.224 Å, β = 126.45 °
Eu ×4; neighbours 6 As at 3.05–3.15 Å, 5 Cd at 3.55–3.65 Å, 6 Eu at 3.78–4.42 Å
Eu ×4; neighbours 7 As at 3.10–3.41 Å, 3 Cd at 3.46 Å, 7 Eu at 3.78–4.65 Å
Cd ×4; neighbours 4 As at 2.69–2.77 Å, 2 Cd at 3.28 Å, 5 Eu at 3.46–3.65 Å
Cd ×4; neighbours 4 As at 2.67–2.89 Å, 3 Cd at 3.18–3.28 Å, 3 Eu at 3.46–3.55 Å
As ×4; neighbours 1 As at 2.51 Å, 1 Cd at 2.77 Å, 6 Eu at 3.15–3.41 Å
As ×4; neighbours 3 Cd at 2.69–2.72 Å, 4 Eu at 3.10–3.19 Å
As ×4; neighbours 4 Cd at 2.67–2.89 Å, 3 Eu at 3.05 Å
Volume 175.4 Å³ per formula unit, formation energy -610 kJ/mol

Sr2GdMnCrO7
Space group I4mm (No. 107), 24 atoms in the conventional cell
Cell: a = 3.792 Å, c = 19.921 Å
Sr ×2; neighbours 9 O at 2.50–2.69 Å
Sr ×2; neighbours 9 O at 2.43–2.69 Å
Gd ×2; neighbours 12 O at 2.54–2.68 Å
Mn ×2; neighbours 6 O at 1.87–1.90 Å
Cr ×2; neighbours 6 O at 1.91–1.98 Å
O ×2; neighbours 1 Mn at 1.89 Å, 5 Sr at 2.50–2.69 Å
O ×2; neighbours 1 Cr at 1.96 Å, 5 Sr at 2.43–2.69 Å
O ×4; neighbours 2 Mn at 1.90 Å, 2 Gd at 2.63 Å, 2 Sr at 2.67 Å
O ×4; neighbours 2 Cr at 1.91 Å, 2 Gd at 2.54 Å, 2 Sr at 2.69 Å
O ×2; neighbours 1 Mn at 1.87 Å, 1 Cr at 1.98 Å, 4 Gd at 2.68 Å
Volume 143.2 Å³ per formula unit, formation energy -3342 kJ/mol